Pm2JSn, J = Ga, In and Tl, space group Fm-3m (No. 225) (calculated, ±5 kJ/mol per atom)

compound  a (Å)  J–Pm distance (Å)  energy of formation (kJ/mol)
Pm2GaSn   7.427  3.22               -263
Pm2InSn   7.593  3.29               -258
Pm2TlSn   7.615  3.30               -255

* * *

ARh2Ge, A = Sc, Mn, Ni and Zn, space group Fm-3m (No. 225)

compound,a (Å),volume per formula unit (Å³),A–Rh distance (Å),formation energy (kJ/mol)
ScRh2Ge,6.167,58.6,2.67,-346
MnRh2Ge,6.019,54.5,2.61,-212
NiRh2Ge,5.896,51.3,2.55,-139
ZnRh2Ge,5.972,53.3,2.59,-219

* * *

Sc2JGa, J = Cu, Ag and Au, space group Fm-3m (No. 225) (±0.05 eV per atom)

| compound | a (Å) | J–Sc distance (Å) | energy of formation (eV per formula unit) |
| --- | --- | --- | --- |
| Sc2CuGa | 6.592 | 2.85 | -1.94 |
| Sc2AgGa | 6.749 | 2.92 | -1.91 |
| Sc2AuGa | 6.718 | 2.91 | -2.81 |